Crystal structures (calculated, ±0.7 kcal/mol per atom)

### Li9Co5Mn2O16
Space group Cm (No. 8), 64 atoms in the conventional cell
Cell: a = 37.608 Å, b = 2.816 Å, c = 4.913 Å, β = 92.27 °
Li ×2 at 0.4275 0.0000 0.7751; neighbours 6 O at 1.90–2.45 Å
Li ×2 at 0.3157 0.0000 0.4619; neighbours 6 O at 2.03–2.22 Å
Li ×2 at 0.1914 0.0000 0.0941; neighbours 6 O at 2.00–2.30 Å
Li ×2 at 0.0634 0.0000 0.6587; neighbours 6 O at 2.02–2.22 Å
Li ×2 at 0.4313 0.5000 0.2969; neighbours 6 O at 1.89–2.28 Å
Li ×2 at 0.3141 0.5000 0.9516; neighbours 6 O at 1.94–2.14 Å
Li ×2 at 0.1906 0.5000 0.5718; neighbours 6 O at 2.03–2.14 Å
Li ×2 at 0.0642 0.5000 0.1835; neighbours 6 O at 1.94–2.18 Å
Li ×2 at 0.3738 0.5000 0.6169; neighbours 6 O at 1.96–2.04 Å
Mn ×2 at 0.4994 0.5000 0.9846; neighbours 6 O at 1.90–1.95 Å, 2 Mn at 2.82 Å
Mn ×2 at 0.1263 0.5000 0.8780; neighbours 6 O at 1.92–2.12 Å, 2 Mn at 2.82 Å
Co ×2 at 0.2509 0.5000 0.2672; neighbours 6 O at 1.90–1.94 Å
Co ×2 at 0.4997 0.0000 0.4861; neighbours 6 O at 1.91–1.95 Å
Co ×2 at 0.3738 0.0000 0.1205; neighbours 6 O at 1.80–1.93 Å
Co ×2 at 0.2508 0.0000 0.7674; neighbours 6 O at 1.91–1.93 Å
Co ×2 at 0.1258 0.0000 0.3778; neighbours 6 O at 1.91–1.95 Å
O ×2 at 0.4729 0.0000 0.1456; neighbours 2 Mn at 1.91 Å, 1 Co at 1.92 Å, 3 Li at 2.25–2.45 Å
O ×2 at 0.3454 0.0000 0.8168; neighbours 1 Co at 1.80 Å, 5 Li at 1.97–2.04 Å
O ×2 at 0.2237 0.0000 0.4268; neighbours 3 Co at 1.93 Å, 3 Li at 2.00–2.03 Å
O ×2 at 0.0980 0.0000 0.0347; neighbours 2 Mn at 1.94 Å, 1 Co at 1.95 Å, 3 Li at 2.05–2.22 Å
O ×2 at 0.4731 0.5000 0.6460; neighbours 1 Mn at 1.90 Å, 2 Co at 1.91 Å, 3 Li at 2.28–2.33 Å
O ×2 at 0.3465 0.5000 0.2688; neighbours 2 Co at 1.91 Å, 4 Li at 1.94–2.08 Å
O ×2 at 0.2233 0.5000 0.9258; neighbours 3 Co at 1.93 Å, 3 Li at 2.05–2.09 Å
O ×2 at 0.0957 0.5000 0.5068; neighbours 2 Co at 1.93 Å, 3 Li at 1.94–2.02 Å, 1 Mn at 2.12 Å
O ×2 at 0.4032 0.0000 0.4285; neighbours 1 Co at 1.84 Å, 5 Li at 1.89–2.03 Å
O ×2 at 0.2770 0.0000 0.1083; neighbours 3 Co at 1.90 Å, 3 Li at 2.14–2.22 Å
O ×2 at 0.1531 0.0000 0.7173; neighbours 2 Mn at 1.92 Å, 1 Co at 1.92 Å, 3 Li at 2.14–2.30 Å
O ×2 at 0.0270 0.0000 0.3255; neighbours 2 Co at 1.93 Å, 1 Mn at 1.94 Å, 3 Li at 2.09–2.12 Å
O ×2 at 0.4021 0.5000 0.9721; neighbours 4 Li at 1.90–2.01 Å, 2 Co at 1.93 Å
O ×2 at 0.2775 0.5000 0.6077; neighbours 3 Co at 1.91 Å, 3 Li at 2.14–2.16 Å
O ×2 at 0.1551 0.5000 0.2506; neighbours 2 Co at 1.91 Å, 3 Li at 2.03–2.13 Å, 1 Mn at 2.09 Å
O ×2 at 0.0279 0.5000 0.8266; neighbours 1 Co at 1.95 Å, 2 Mn at 1.95 Å, 3 Li at 2.13–2.18 Å
Volume 260.0 Å³ per formula unit, formation energy −1347 kcal/mol

---

### VMo2S4
Space group P1 (No. 1), 56 atoms in the conventional cell
Cell: a = 6.730 Å, b = 9.619 Å, c = 15.506 Å, α = 89.22 °, β = 79.85 °, γ = 70.93 °
V ×1 at 0.7412 0.9447 0.4199; neighbours 5 S at 2.34–2.51 Å, 1 Mo at 2.69 Å
V ×1 at 0.4359 0.0523 0.0783; neighbours 6 S at 2.28–2.84 Å, 2 Mo at 2.75 Å
V ×1 at 0.1601 0.7954 0.3073; neighbours 5 S at 2.28–2.45 Å, 2 Mo at 2.68–2.76 Å
V ×1 at 0.2590 0.5376 0.9047; neighbours 5 S at 2.29–2.52 Å
V ×1 at 0.9229 0.0286 0.0769; neighbours 6 S at 2.32–2.87 Å, 3 Mo at 2.61–2.79 Å
V ×1 at 0.8651 0.0953 0.6301; neighbours 6 S at 2.30–2.90 Å, 2 Mo at 2.79–2.85 Å
V ×1 at 0.6744 0.8041 0.8154; neighbours 5 S at 2.27–2.57 Å, 1 Mo at 2.86 Å
V ×1 at 0.3311 0.0224 0.6159; neighbours 6 S at 2.34–2.84 Å
Mo ×1 at 0.4507 0.6142 0.0555; neighbours 5 S at 2.23–2.56 Å, 1 Mo at 2.81 Å
Mo ×1 at 0.8059 0.5013 0.3521; neighbours 6 S at 2.33–2.60 Å, 1 Mo at 2.80 Å
Mo ×1 at 0.1226 0.4078 0.2021; neighbours 6 S at 2.35–2.63 Å, 2 Mo at 2.80–2.86 Å
Mo ×1 at 0.9647 0.6481 0.5559; neighbours 6 S at 2.34–2.87 Å, 1 Mo at 2.73 Å
Mo ×1 at 0.0377 0.7555 0.1514; neighbours 6 S at 2.40–2.53 Å, 2 V at 2.76–2.78 Å, 1 Mo at 2.81 Å
Mo ×1 at 0.4956 0.1215 0.3159; neighbours 6 S at 2.35–2.59 Å, 1 V at 2.69 Å, 1 Mo at 2.77 Å
Mo ×1 at 0.2765 0.9743 0.9416; neighbours 5 S at 2.32–2.62 Å, 2 V at 2.75–2.79 Å
Mo ×1 at 0.2785 0.9559 0.4151; neighbours 5 S at 2.39–2.50 Å, 1 V at 2.68 Å, 2 Mo at 2.77–2.89 Å
Mo ×1 at 0.6916 0.4057 0.6817; neighbours 6 S at 2.34–2.64 Å, 1 Mo at 2.83 Å
Mo ×1 at 0.7008 0.4293 0.1799; neighbours 6 S at 2.33–2.64 Å, 1 Mo at 2.86 Å
Mo ×1 at 0.5116 0.7068 0.5315; neighbours 6 S at 2.39–2.68 Å
Mo ×1 at 0.0366 0.1707 0.3073; neighbours 6 S at 2.38–2.71 Å, 1 Mo at 2.89 Å
Mo ×1 at 0.9601 0.1952 0.7848; neighbours 6 S at 2.36–2.66 Å, 1 Mo at 2.77 Å, 1 V at 2.85 Å
Mo ×1 at 0.7782 0.9719 0.9406; neighbours 5 S at 2.33–2.74 Å, 3 V at 2.61–2.86 Å
Mo ×1 at 0.2193 0.4762 0.6621; neighbours 6 S at 2.34–2.73 Å, 1 Mo at 2.73 Å
Mo ×1 at 0.5508 0.1942 0.7795; neighbours 6 S at 2.34–2.61 Å, 2 Mo at 2.77–2.83 Å, 1 V at 2.79 Å
S ×1 at 0.2806 0.8736 0.0785; neighbours 2 V at 2.28–2.39 Å, 3 Mo at 2.32–2.40 Å
S ×1 at 0.3549 0.9626 0.2523; neighbours 3 Mo at 2.35–2.49 Å, 2 V at 2.45–2.84 Å
S ×1 at 0.0288 0.2118 0.1529; neighbours 3 Mo at 2.35–2.47 Å, 2 V at 2.48–2.72 Å
S ×1 at 0.7832 0.4545 0.0246; neighbours 2 Mo at 2.23–2.40 Å
S ×1 at 0.8088 0.6218 0.2203; neighbours 4 Mo at 2.33–2.42 Å
S ×1 at 0.6915 0.8814 0.5720; neighbours 3 V at 2.34–2.90 Å, 2 Mo at 2.37–2.51 Å
S ×1 at 0.7444 0.8593 0.0742; neighbours 2 V at 2.28–2.32 Å, 2 Mo at 2.33–2.42 Å
S ×1 at 0.4178 0.1331 0.4705; neighbours 2 V at 2.34–2.54 Å, 2 Mo at 2.36–2.43 Å
S ×1 at 0.1763 0.3533 0.3475; neighbours 4 Mo at 2.37–2.52 Å
S ×1 at 0.9482 0.6921 0.3986; neighbours 2 V at 2.28–2.37 Å, 2 Mo at 2.49 Å
S ×1 at 0.8643 0.9786 0.7614; neighbours 2 V at 2.31–2.48 Å, 3 Mo at 2.40–2.74 Å
S ×1 at 0.8660 0.9703 0.2602; neighbours 3 V at 2.36–2.87 Å, 3 Mo at 2.45–2.71 Å
S ×1 at 0.5169 0.2441 0.6337; neighbours 2 V at 2.30–2.84 Å, 3 Mo at 2.34–2.45 Å
S ×1 at 0.5194 0.2282 0.1615; neighbours 2 V at 2.40–2.86 Å, 3 Mo at 2.59–2.64 Å
S ×1 at 0.3238 0.5051 0.5130; neighbours 3 Mo at 2.34–2.68 Å
S ×1 at 0.1750 0.5200 0.0560; neighbours 3 Mo at 2.31–2.53 Å, 1 V at 2.33 Å
S ×1 at 0.3956 0.6400 0.6877; neighbours 3 Mo at 2.34–2.55 Å
S ×1 at 0.3303 0.5829 0.2186; neighbours 1 V at 2.32 Å, 4 Mo at 2.42–2.56 Å
S ×1 at 0.1525 0.8751 0.5623; neighbours 2 V at 2.37–2.45 Å, 3 Mo at 2.40–2.87 Å
S ×1 at 0.9399 0.1556 0.9462; neighbours 3 Mo at 2.35–2.51 Å, 1 V at 2.36 Å
S ×1 at 0.9147 0.1113 0.4574; neighbours 2 Mo at 2.39–2.45 Å, 2 V at 2.40–2.65 Å
S ×1 at 0.6358 0.3912 0.8342; neighbours 3 Mo at 2.34–2.38 Å, 1 V at 2.52 Å
S ×1 at 0.6632 0.3184 0.3213; neighbours 4 Mo at 2.35–2.51 Å
S ×1 at 0.4412 0.7087 0.9070; neighbours 2 V at 2.33–2.36 Å, 2 Mo at 2.45 Å
S ×1 at 0.4474 0.6959 0.3857; neighbours 3 Mo at 2.39–2.50 Å, 1 V at 2.39 Å
S ×1 at 0.3558 0.0073 0.7726; neighbours 2 V at 2.46–2.57 Å, 3 Mo at 2.56–2.66 Å
S ×1 at 0.0552 0.2570 0.6388; neighbours 2 V at 2.33–2.39 Å, 3 Mo at 2.36–2.73 Å
S ×1 at 0.7990 0.4779 0.5194; neighbours 4 Mo at 2.38–2.64 Å
S ×1 at 0.8511 0.6062 0.7056; neighbours 3 Mo at 2.36–2.55 Å, 1 V at 2.42 Å
S ×1 at 0.4332 0.1643 0.9464; neighbours 1 V at 2.30 Å, 3 Mo at 2.40–2.61 Å
S ×1 at 0.1724 0.3692 0.8116; neighbours 1 V at 2.45 Å, 3 Mo at 2.52–2.61 Å
S ×1 at 0.9518 0.7204 0.8884; neighbours 2 V at 2.27–2.29 Å, 1 Mo at 2.40 Å
Volume 116.6 Å³ per formula unit, formation energy −107 kcal/mol

---

### Na2VO4
Space group P-1 (No. 2), 28 atoms in the conventional cell
Cell: a = 6.666 Å, b = 7.340 Å, c = 8.475 Å, α = 85.39 °, β = 85.82 °, γ = 75.10 °
Na ×2 at 0.1214 0.9569 0.7780; neighbours 6 O at 2.22–2.76 Å
Na ×2 at 0.1403 0.4958 0.6762; neighbours 5 O at 2.35–2.39 Å
Na ×2 at 0.3293 0.6758 0.0616; neighbours 5 O at 2.32–2.44 Å
Na ×2 at 0.4802 0.8764 0.3388; neighbours 5 O at 2.36–2.47 Å
V ×2 at 0.8112 0.7861 0.9594; neighbours 4 O at 1.68–1.82 Å
V ×2 at 0.5867 0.6436 0.6832; neighbours 4 O at 1.66–1.85 Å
O ×2 at 0.7895 0.7876 0.1586; neighbours 1 V at 1.68 Å, 3 Na at 2.22–2.45 Å
O ×2 at 0.7597 0.0107 0.8771; neighbours 1 V at 1.70 Å, 3 Na at 2.32–2.47 Å
O ×2 at 0.0592 0.6860 0.8988; neighbours 1 V at 1.69 Å, 3 Na at 2.28–2.39 Å
O ×2 at 0.6312 0.6616 0.8935; neighbours 2 V at 1.82–1.85 Å, 2 Na at 2.36–2.42 Å
O ×2 at 0.8098 0.6259 0.5763; neighbours 1 V at 1.66 Å, 2 Na at 2.35 Å
O ×2 at 0.5061 0.4433 0.6901; neighbours 1 V at 1.69 Å, 3 Na at 2.36–2.44 Å
O ×2 at 0.4084 0.8416 0.6204; neighbours 1 V at 1.70 Å, 3 Na at 2.27–2.43 Å
O ×2 at 0.9756 0.0763 0.5274; neighbours 1 O at 1.20 Å, 2 Na at 2.41–2.76 Å
Volume 99.7 Å³ per formula unit, formation energy −349 kcal/mol

Crystal structures (±0.07 eV per atom)

UOsB4
Space group Cmmm (No. 65), 24 atoms in the conventional cell
Cell: a = 7.338 Å, b = 9.397 Å, c = 3.527 Å
U ×4 at 0.0000 0.1998 0.0000
B ×8 at 0.7226 0.8406 0.5000
B ×4 at 0.8793 0.0000 0.5000
B ×4 at 0.0000 0.4077 0.5000
Os ×4 at 0.6872 0.0000 0.0000
Volume 60.8 Å³ per formula unit, formation energy -3.19 eV per formula unit

Mg6CdNiO8
Space group P4/mmm (No. 123), 16 atoms in the conventional cell
Cell: a = 4.278 Å, c = 8.532 Å
Mg ×1 at 0.0000 0.0000 0.0000
Mg ×1 at 0.0000 0.0000 0.5000
Mg ×4 at 0.5000 0.0000 0.2432
Cd ×1 at 0.5000 0.5000 0.5000
Ni ×1 at 0.5000 0.5000 0.0000
O ×2 at 0.5000 0.5000 0.2345
O ×2 at 0.0000 0.0000 0.2499
O ×2 at 0.5000 0.0000 0.0000
O ×2 at 0.5000 0.0000 0.5000
Volume 156.1 Å³ per formula unit, formation energy -41.65 eV per formula unit
Same arrangement of atoms: CaMg6CuO8, KMg6YO8, Mg6CdFeO8, CaMg6FeO8